Crystal structures (computed, from a machine-learned potential, ±0.03 eV/atom)

LiFe2B2O6
Space group P1 (No. 1), 44 atoms in the conventional cell
Cell: a = 5.146 Å, b = 8.869 Å, c = 11.147 Å, α = 113.12 °, β = 102.73 °, γ = 90.01 °
Li ×1 at 0.7591 0.4054 0.1466; neighbours 4 O at 1.95–2.03 Å
Li ×1 at 0.5106 0.8472 0.3370; neighbours 4 O at 1.90–2.02 Å
Li ×1 at 0.7466 0.0897 0.8507; neighbours 4 O at 1.86–2.19 Å
Li ×1 at 0.4697 0.1359 0.6042; neighbours 4 O at 1.93–2.06 Å
Fe ×1 at 0.9714 0.9571 0.6175; neighbours 5 O at 1.94–2.19 Å
Fe ×1 at 0.7422 0.0528 0.1241; neighbours 5 O at 1.91–2.11 Å
Fe ×1 at 0.5066 0.5209 0.3670; neighbours 5 O at 1.89–2.04 Å
Fe ×1 at 0.7440 0.4370 0.8682; neighbours 5 O at 1.96–2.18 Å
Fe ×1 at 0.2340 0.5659 0.1035; neighbours 5 O at 1.90–2.38 Å
Fe ×1 at 0.4764 0.4832 0.6266; neighbours 5 O at 1.84–2.12 Å
Fe ×1 at 0.0321 0.0309 0.3702; neighbours 5 O at 1.94–2.20 Å
Fe ×1 at 0.2659 0.9223 0.8688; neighbours 5 O at 1.82–2.08 Å
B ×1 at 0.9836 0.3091 0.6243; neighbours 3 O at 1.35–1.41 Å
B ×1 at 0.7387 0.7302 0.1261; neighbours 3 O at 1.35–1.39 Å
B ×1 at 0.5322 0.1890 0.3776; neighbours 3 O at 1.37–1.38 Å
B ×1 at 0.7745 0.7692 0.8702; neighbours 3 O at 1.34–1.41 Å
B ×1 at 0.4704 0.8082 0.6221; neighbours 3 O at 1.36–1.39 Å
B ×1 at 0.2344 0.2259 0.1170; neighbours 3 O at 1.37–1.39 Å
B ×1 at 0.0035 0.6875 0.3630; neighbours 3 O at 1.36–1.39 Å
B ×1 at 0.2555 0.2556 0.8681; neighbours 3 O at 1.36–1.41 Å
O ×1 at 0.9670 0.2157 0.1120; neighbours 1 B at 1.37 Å, 1 Fe at 1.91 Å, 1 Li at 1.95 Å
O ×1 at 0.9007 0.8722 0.1552; neighbours 1 B at 1.39 Å, 2 Fe at 1.91–2.20 Å
O ×1 at 0.8355 0.5773 0.0786; neighbours 1 B at 1.39 Å, 2 Fe at 2.02–2.12 Å, 1 Li at 2.02 Å
O ×1 at 0.8472 0.5493 0.3376; neighbours 1 B at 1.36 Å, 1 Fe at 1.89 Å, 1 Li at 1.95 Å
O ×1 at 0.9056 0.8393 0.4080; neighbours 1 B at 1.38 Å, 1 Li at 2.02 Å, 2 Fe at 2.04–2.10 Å
O ×1 at 0.7432 0.1601 0.3165; neighbours 1 B at 1.38 Å, 2 Fe at 1.97–2.01 Å
O ×1 at 0.7301 0.3252 0.6543; neighbours 1 B at 1.41 Å, 1 Li at 1.96 Å, 2 Fe at 1.98–2.18 Å
O ×1 at 0.4919 0.7453 0.1494; neighbours 1 B at 1.35 Å, 1 Fe at 1.90 Å, 1 Li at 1.90 Å
O ×1 at 0.3806 0.3783 0.1663; neighbours 1 B at 1.39 Å, 1 Li at 2.03 Å, 2 Fe at 2.04–2.12 Å
O ×1 at 0.5608 0.6544 0.5667; neighbours 1 B at 1.39 Å, 2 Fe at 1.97–2.02 Å
O ×1 at 0.6044 0.9476 0.6341; neighbours 1 B at 1.36 Å, 2 Li at 1.93–2.19 Å, 1 Fe at 1.94 Å
O ×1 at 0.3656 0.0860 0.0701; neighbours 1 B at 1.38 Å, 2 Fe at 1.96–2.08 Å
O ×1 at 0.6554 0.9182 0.9137; neighbours 1 B at 1.41 Å, 2 Fe at 1.96–2.11 Å, 1 Li at 2.00 Å
O ×1 at 0.4178 0.0671 0.4006; neighbours 1 B at 1.37 Å, 2 Li at 1.90–2.06 Å, 1 Fe at 1.94 Å
O ×1 at 0.4426 0.3440 0.4192; neighbours 1 B at 1.38 Å, 2 Fe at 1.93–2.12 Å
O ×1 at 0.6121 0.6251 0.8209; neighbours 1 B at 1.37 Å, 2 Fe at 1.99–2.01 Å
O ×1 at 0.5188 0.2556 0.8642; neighbours 1 B at 1.36 Å, 1 Li at 1.86 Å, 1 Fe at 1.96 Å
O ×1 at 0.2579 0.6771 0.3384; neighbours 1 B at 1.39 Å, 2 Fe at 1.96–2.38 Å, 1 Li at 2.00 Å
O ×1 at 0.2456 0.8193 0.6711; neighbours 1 B at 1.37 Å, 2 Fe at 2.01 Å
O ×1 at 0.0769 0.1548 0.5849; neighbours 1 B at 1.38 Å, 1 Li at 2.00 Å, 2 Fe at 2.02–2.16 Å
O ×1 at 0.1284 0.4383 0.6287; neighbours 1 B at 1.35 Å, 1 Fe at 1.84 Å
O ×1 at 0.1324 0.3965 0.9082; neighbours 1 B at 1.36 Å, 2 Fe at 2.01–2.05 Å
O ×1 at 0.1059 0.1054 0.8335; neighbours 1 B at 1.41 Å, 1 Li at 1.91 Å, 2 Fe at 1.96–2.19 Å
O ×1 at 0.0369 0.7719 0.8767; neighbours 1 B at 1.34 Å, 1 Fe at 1.82 Å
Volume 113.6 Å³ per formula unit, formation energy -2.179 eV/atom

---

Li2Fe5B3O13
Space group P2_1/m (No. 11), 46 atoms in the conventional cell
Cell: a = 9.424 Å, b = 3.065 Å, c = 15.601 Å, β = 105.60 °
Li ×2 at 0.9819 0.7500 0.7655; neighbours 5 O at 1.95–2.12 Å
Li ×2 at 0.0677 0.2500 0.9525; neighbours 5 O at 1.92–2.39 Å
Fe ×2 at 0.3543 0.7500 0.9988; neighbours 7 O at 1.98–2.25 Å
Fe ×2 at 0.8324 0.7500 0.3722; neighbours 6 O at 1.96–2.22 Å
Fe ×2 at 0.4879 0.2500 0.1855; neighbours 6 O at 1.87–2.05 Å
Fe ×2 at 0.5989 0.2500 0.4503; neighbours 6 O at 1.91–2.18 Å
Fe ×2 at 0.6996 0.2500 0.6903; neighbours 6 O at 1.91–2.21 Å
B ×2 at 0.2441 0.2500 0.8182; neighbours 3 O at 1.35–1.39 Å
B ×2 at 0.8703 0.7500 0.5791; neighbours 3 O at 1.36–1.38 Å
B ×2 at 0.8058 0.2500 0.8831; neighbours 3 O at 1.35–1.38 Å
O ×2 at 0.2427 0.2500 0.9072; neighbours 1 B at 1.39 Å, 1 Li at 1.96 Å, 2 Fe at 2.17 Å
O ×2 at 0.0177 0.7500 0.5857; neighbours 1 B at 1.36 Å, 2 Fe at 2.07 Å
O ×2 at 0.1217 0.2500 0.7490; neighbours 1 B at 1.35 Å, 1 Fe at 2.05 Å, 2 Li at 2.08 Å
O ×2 at 0.6217 0.7500 0.2023; neighbours 1 B at 1.39 Å, 2 Fe at 1.96 Å
O ×2 at 0.6992 0.2500 0.3591; neighbours 3 Fe at 1.91–1.96 Å
O ×2 at 0.7653 0.7500 0.4979; neighbours 1 B at 1.38 Å, 3 Fe at 2.18–2.22 Å
O ×2 at 0.8225 0.7500 0.6553; neighbours 1 B at 1.38 Å, 1 Li at 1.95 Å, 2 Fe at 2.08 Å
O ×2 at 0.4766 0.2500 0.0564; neighbours 4 Fe at 1.98–2.00 Å
O ×2 at 0.8740 0.2500 0.8175; neighbours 1 B at 1.35 Å, 3 Li at 2.12–2.39 Å, 1 Fe at 2.21 Å
O ×2 at 0.8678 0.2500 0.9734; neighbours 1 B at 1.37 Å, 3 Li at 1.92–2.00 Å, 1 Fe at 2.25 Å
O ×2 at 0.3461 0.7500 0.1346; neighbours 1 B at 1.38 Å, 3 Fe at 2.05–2.14 Å
O ×2 at 0.3962 0.2500 0.2780; neighbours 3 Fe at 1.87–1.91 Å
O ×2 at 0.5427 0.2500 0.5715; neighbours 4 Fe at 2.00–2.10 Å
Volume 217.0 Å³ per formula unit, formation energy -2.076 eV/atom

---

Li3Fe4B4O12
Space group P1 (No. 1), 46 atoms in the conventional cell
Cell: a = 5.141 Å, b = 8.904 Å, c = 11.250 Å, α = 66.95 °, β = 77.41 °, γ = 89.55 °
Li ×1 at 0.1682 0.8304 0.3345; neighbours 4 O at 1.89–2.02 Å
Li ×1 at 0.3536 0.6938 0.6010; neighbours 4 O at 1.90–2.16 Å
Li ×1 at 0.6032 0.9577 0.0900; neighbours 4 O at 1.91–2.04 Å
Li ×1 at 0.9171 0.5902 0.8315; neighbours 4 O at 1.87–2.04 Å
Li ×1 at 0.6880 0.3201 0.3322; neighbours 4 O at 1.87–2.07 Å
Li ×1 at 0.4172 0.0978 0.8371; neighbours 4 O at 1.87–1.96 Å
Fe ×1 at 0.3930 0.4070 0.8740; neighbours 5 O at 1.94–2.25 Å
Fe ×1 at 0.0889 0.1247 0.1206; neighbours 5 O at 1.92–2.31 Å
Fe ×1 at 0.8369 0.5081 0.6216; neighbours 5 O at 1.96–2.29 Å
Fe ×1 at 0.6560 0.9679 0.3746; neighbours 5 O at 1.98–2.18 Å
Fe ×1 at 0.3481 0.0265 0.6218; neighbours 5 O at 1.87–2.10 Å
Fe ×1 at 0.1618 0.4885 0.3592; neighbours 5 O at 1.88–2.00 Å
Fe ×1 at 0.9047 0.9079 0.8695; neighbours 5 O at 1.96–2.20 Å
Fe ×1 at 0.6141 0.5952 0.1104; neighbours 5 O at 1.93–2.31 Å
B ×1 at 0.6436 0.6423 0.3721; neighbours 3 O at 1.37 Å
B ×1 at 0.8923 0.2311 0.8741; neighbours 3 O at 1.37 Å
B ×1 at 0.1543 0.1493 0.3778; neighbours 3 O at 1.36–1.40 Å
B ×1 at 0.4056 0.7391 0.8618; neighbours 3 O at 1.35–1.40 Å
B ×1 at 0.8567 0.8518 0.6237; neighbours 3 O at 1.35–1.40 Å
B ×1 at 0.5980 0.2574 0.1282; neighbours 3 O at 1.35–1.40 Å
B ×1 at 0.3441 0.3613 0.6174; neighbours 3 O at 1.36–1.38 Å
B ×1 at 0.0992 0.7751 0.1276; neighbours 3 O at 1.36–1.40 Å
O ×1 at 0.1393 0.2112 0.9036; neighbours 1 B at 1.37 Å, 1 Li at 1.93 Å, 2 Fe at 2.06–2.21 Å
O ×1 at 0.4480 0.4741 0.6548; neighbours 1 B at 1.38 Å, 1 Li at 1.90 Å, 2 Fe at 1.96–2.25 Å
O ×1 at 0.2205 0.9021 0.1400; neighbours 1 B at 1.36 Å, 2 Li at 1.94–1.98 Å, 1 Fe at 2.03 Å
O ×1 at 0.4867 0.7606 0.3895; neighbours 1 B at 1.37 Å, 2 Li at 1.89–2.16 Å, 1 Fe at 1.98 Å
O ×1 at 0.8974 0.6365 0.3959; neighbours 1 B at 1.38 Å, 2 Fe at 1.98–2.29 Å, 1 Li at 2.02 Å
O ×1 at 0.8003 0.3851 0.8300; neighbours 1 B at 1.38 Å, 1 Li at 1.93 Å, 2 Fe at 2.07–2.13 Å
O ×1 at 0.2615 0.6189 0.8528; neighbours 1 B at 1.35 Å, 1 Li at 1.87 Å, 1 Fe at 1.94 Å
O ×1 at 0.0501 0.0310 0.3470; neighbours 1 B at 1.38 Å, 1 Li at 1.93 Å, 2 Fe at 2.03–2.31 Å
O ×1 at 0.6910 0.1006 0.1685; neighbours 1 B at 1.40 Å, 1 Li at 1.91 Å, 2 Fe at 1.99–2.12 Å
O ×1 at 0.6093 0.8770 0.5893; neighbours 1 B at 1.40 Å, 2 Fe at 1.96–2.18 Å, 1 Li at 2.05 Å
O ×1 at 0.9778 0.7140 0.6304; neighbours 1 B at 1.35 Å, 2 Li at 1.91–2.04 Å, 1 Fe at 2.02 Å
O ×1 at 0.3830 0.2844 0.0723; neighbours 1 B at 1.36 Å, 2 Fe at 1.92–2.05 Å
O ×1 at 0.6459 0.7127 0.9007; neighbours 1 B at 1.39 Å, 1 Li at 1.98 Å, 2 Fe at 2.07–2.14 Å
O ×1 at 0.3941 0.1274 0.4208; neighbours 1 B at 1.40 Å, 2 Fe at 2.04–2.08 Å, 1 Li at 2.07 Å
O ×1 at 0.3139 0.8957 0.8265; neighbours 1 B at 1.40 Å, 1 Li at 1.94 Å, 2 Fe at 2.06–2.10 Å
O ×1 at 0.9729 0.9668 0.6556; neighbours 1 B at 1.39 Å, 2 Fe at 1.92–2.20 Å
O ×1 at 0.7227 0.3766 0.1470; neighbours 1 B at 1.35 Å, 1 Li at 1.91 Å, 1 Fe at 1.93 Å
O ×1 at 0.2139 0.6258 0.1660; neighbours 1 B at 1.40 Å, 2 Fe at 1.99–2.06 Å
O ×1 at 0.1370 0.4015 0.5548; neighbours 1 B at 1.37 Å, 2 Fe at 1.97–2.00 Å
O ×1 at 0.4467 0.2129 0.6454; neighbours 1 B at 1.36 Å, 1 Fe at 1.87 Å, 1 Li at 1.96 Å
O ×1 at 0.0310 0.2888 0.3643; neighbours 1 B at 1.36 Å, 1 Li at 1.87 Å, 1 Fe at 1.88 Å
O ×1 at 0.7351 0.0957 0.8919; neighbours 1 B at 1.38 Å, 2 Li at 1.87–2.04 Å, 1 Fe at 1.96 Å
O ×1 at 0.5509 0.5247 0.3358; neighbours 1 B at 1.38 Å, 1 Li at 1.96 Å, 2 Fe at 1.97–2.31 Å
O ×1 at 0.8654 0.7896 0.0828; neighbours 1 B at 1.39 Å, 1 Li at 2.02 Å, 2 Fe at 2.05–2.17 Å
Volume 230.4 Å³ per formula unit, formation energy -2.216 eV/atom

---

Li9Fe4B8O24
Space group P1 (No. 1), 45 atoms in the conventional cell
Cell: a = 8.101 Å, b = 8.169 Å, c = 8.649 Å, α = 67.88 °, β = 67.90 °, γ = 75.34 °
Li ×1 at 0.9872 0.3233 0.7292; neighbours 4 O at 1.90–2.09 Å
Li ×1 at 0.7642 0.5811 0.8642; neighbours 4 O at 1.83–2.10 Å
Li ×1 at 0.8247 0.0270 0.0808; neighbours 4 O at 1.92–2.13 Å
Li ×1 at 0.5049 0.8442 0.3992; neighbours 4 O at 1.88–2.03 Å
Li ×1 at 0.5192 0.1219 0.4997; neighbours 4 O at 1.86–2.07 Å
Li ×1 at 0.2473 0.0850 0.8706; neighbours 4 O at 1.85–2.11 Å
Li ×1 at 0.3306 0.4955 0.0830; neighbours 4 O at 1.86–2.10 Å
Li ×1 at 0.9970 0.6607 0.3131; neighbours 4 O at 1.88–2.16 Å
Li ×1 at 0.0207 0.3338 0.3849; neighbours 4 O at 1.88–1.97 Å
Fe ×1 at 0.6672 0.5046 0.2762; neighbours 4 O at 1.85–1.90 Å
Fe ×1 at 0.1567 0.0044 0.2710; neighbours 4 O at 1.85–1.90 Å
Fe ×1 at 0.8407 0.9983 0.7206; neighbours 4 O at 1.82–1.90 Å
Fe ×1 at 0.3340 0.4896 0.7180; neighbours 4 O at 1.84–1.90 Å
B ×1 at 0.7948 0.9530 0.4190; neighbours 3 O at 1.34–1.39 Å
B ×1 at 0.7060 0.5286 0.5741; neighbours 3 O at 1.32–1.42 Å
B ×1 at 0.9562 0.2893 0.0824; neighbours 3 O at 1.34–1.40 Å
B ×1 at 0.5400 0.1947 0.9229; neighbours 3 O at 1.34–1.37 Å
B ×1 at 0.4516 0.7920 0.0921; neighbours 3 O at 1.34–1.39 Å
B ×1 at 0.2895 0.4462 0.4314; neighbours 3 O at 1.34–1.40 Å
B ×1 at 0.0488 0.7029 0.9192; neighbours 3 O at 1.34–1.38 Å
B ×1 at 0.2063 0.0451 0.5708; neighbours 3 O at 1.31–1.43 Å
O ×1 at 0.9363 0.7600 0.8185; neighbours 1 B at 1.37 Å, 1 Fe at 1.90 Å, 1 Li at 2.10 Å
O ×1 at 0.9691 0.8667 0.3733; neighbours 1 B at 1.39 Å, 1 Fe at 1.86 Å, 1 Li at 1.88 Å
O ×1 at 0.7316 0.0082 0.5677; neighbours 1 B at 1.39 Å, 1 Fe at 1.82 Å, 1 Li at 1.93 Å
O ×1 at 0.7754 0.4807 0.7026; neighbours 1 B at 1.32 Å, 2 Li at 1.83–1.90 Å
O ×1 at 0.8068 0.5021 0.4098; neighbours 1 B at 1.42 Å, 1 Fe at 1.89 Å, 2 Li at 1.92–1.99 Å
O ×1 at 0.5099 0.6833 0.9858; neighbours 1 B at 1.39 Å, 2 Li at 2.05–2.10 Å
O ×1 at 0.6916 0.0792 0.9117; neighbours 1 B at 1.34 Å, 1 Fe at 1.88 Å, 1 Li at 1.99 Å
O ×1 at 0.6850 0.9884 0.3243; neighbours 1 B at 1.34 Å, 3 Li at 1.88–2.07 Å
O ×1 at 0.8209 0.4342 0.0830; neighbours 1 B at 1.39 Å, 1 Fe at 1.86 Å, 1 Li at 1.97 Å
O ×1 at 0.5296 0.6111 0.5806; neighbours 1 B at 1.41 Å, 1 Fe at 1.84 Å, 1 Li at 1.98 Å
O ×1 at 0.4348 0.2534 0.8156; neighbours 1 B at 1.37 Å, 1 Fe at 1.90 Å, 1 Li at 2.11 Å
O ×1 at 0.5446 0.7387 0.2077; neighbours 1 B at 1.35 Å, 1 Fe at 1.90 Å, 1 Li at 2.03 Å
O ×1 at 0.4725 0.3777 0.3954; neighbours 1 B at 1.40 Å, 1 Fe at 1.85 Å, 1 Li at 1.94 Å
O ×1 at 0.2670 0.9712 0.4346; neighbours 1 B at 1.39 Å, 1 Fe at 1.85 Å, 1 Li at 1.92 Å
O ×1 at 0.1986 0.5849 0.9049; neighbours 1 B at 1.34 Å, 1 Fe at 1.90 Å, 1 Li at 2.01 Å
O ×1 at 0.4543 0.2656 0.0584; neighbours 1 B at 1.37 Å, 1 Li at 1.94 Å
O ×1 at 0.2006 0.4672 0.5965; neighbours 1 B at 1.39 Å, 1 Fe at 1.85 Å, 1 Li at 2.05 Å
O ×1 at 0.3076 0.0374 0.6622; neighbours 1 B at 1.31 Å, 2 Li at 1.85 Å
O ×1 at 0.3154 0.9242 0.0797; neighbours 1 B at 1.34 Å, 1 Fe at 1.90 Å, 1 Li at 1.97 Å
O ×1 at 0.0043 0.2019 0.9645; neighbours 1 B at 1.34 Å, 3 Li at 1.94–2.01 Å
O ×1 at 0.2015 0.4861 0.3149; neighbours 1 B at 1.34 Å, 3 Li at 1.86–1.94 Å
O ×1 at 0.0282 0.1373 0.6020; neighbours 1 B at 1.43 Å, 1 Fe at 1.86 Å, 2 Li at 1.97–2.09 Å
O ×1 at 0.9856 0.7842 0.0475; neighbours 1 B at 1.38 Å, 2 Li at 2.13–2.16 Å
O ×1 at 0.0365 0.2350 0.2141; neighbours 1 B at 1.40 Å, 1 Fe at 1.86 Å, 1 Li at 1.88 Å
Volume 487.2 Å³ per formula unit, formation energy -2.194 eV/atom